Relaxed crystal structures (computed, ±0.03 eV/atom)

Co2CrTi3P6O24
Space group R3 (No. 146), 108 atoms in the conventional cell
Cell: a = 8.519 Å, c = 20.418 Å
Ti ×3 at 0.6667 0.3333 0.9795; neighbours 6 O at 1.86–2.02 Å
Ti ×3 at 0.6667 0.3333 0.1920; neighbours 6 O at 1.96–2.06 Å
Ti ×3 at 0.6667 0.3333 0.6877; neighbours 6 O at 1.84–2.02 Å
Cr ×3 at 0.6667 0.3333 0.4729; neighbours 6 O at 1.93–2.00 Å
Co ×3 at 0.6667 0.3333 0.3324; neighbours 6 O at 2.13 Å
Co ×3 at 0.6667 0.3333 0.8336; neighbours 6 O at 2.15 Å
P ×9 at 0.6235 0.6625 0.9149; neighbours 4 O at 1.50–1.55 Å
P ×9 at 0.2974 0.2981 0.7515; neighbours 4 O at 1.50–1.54 Å
O ×9 at 0.6850 0.5294 0.6427; neighbours 1 P at 1.54 Å, 1 Ti at 1.84 Å
O ×9 at 0.8086 0.8326 0.9259; neighbours 1 P at 1.53 Å, 1 Ti at 2.06 Å, 1 Co at 2.14 Å
O ×9 at 0.5265 0.6621 0.8538; neighbours 1 P at 1.50 Å, 1 Cr at 1.93 Å
O ×9 at 0.6515 0.4968 0.9109; neighbours 1 P at 1.55 Å, 1 Ti at 2.02 Å, 1 Co at 2.15 Å
O ×9 at 0.2007 0.2039 0.8132; neighbours 1 P at 1.50 Å, 1 Ti at 1.96 Å
O ×9 at 0.3137 0.4836 0.7407; neighbours 1 P at 1.53 Å, 1 Cr at 2.00 Å, 1 Co at 2.13 Å
O ×9 at 0.4892 0.3222 0.7558; neighbours 1 P at 1.54 Å, 1 Ti at 2.02 Å, 1 Co at 2.16 Å
O ×9 at 0.4827 0.3433 0.0246; neighbours 1 P at 1.54 Å, 1 Ti at 1.86 Å
Volume 427.7 Å³ per formula unit, formation energy -2.590 eV/atom

CoCr2Ti3P6O24
Space group P1 (No. 1), 36 atoms in the conventional cell
Cell: a = 8.405 Å, b = 8.409 Å, c = 8.537 Å, α = 91.41 °, β = 118.57 °, γ = 119.24 °
Ti ×1 at 0.2891 0.8576 0.1452; neighbours 6 O at 1.87–2.09 Å
Ti ×1 at 0.7062 0.6462 0.3528; neighbours 6 O at 1.85–2.04 Å
Ti ×1 at 0.2947 0.3545 0.6485; neighbours 6 O at 1.85–2.13 Å
Cr ×1 at 0.9947 0.0004 0.9965; neighbours 6 O at 2.08–2.37 Å
Cr ×1 at 0.9948 0.5004 0.4991; neighbours 6 O at 2.12–2.41 Å
Co ×1 at 0.7140 0.1410 0.8578; neighbours 6 O at 1.98–2.19 Å
P ×1 at 0.7956 0.5501 0.0392; neighbours 4 O at 1.48–1.56 Å
P ×1 at 0.5148 0.2506 0.4623; neighbours 4 O at 1.48–1.56 Å
P ×1 at 0.7955 0.0464 0.2551; neighbours 4 O at 1.51–1.54 Å
P ×1 at 0.4846 0.7444 0.5360; neighbours 4 O at 1.50–1.55 Å
P ×1 at 0.2105 0.4521 0.9610; neighbours 4 O at 1.51–1.54 Å
P ×1 at 0.2082 0.9519 0.7518; neighbours 4 O at 1.48–1.56 Å
O ×1 at 0.4433 0.5142 0.1157; neighbours 1 P at 1.53 Å, 1 Ti at 1.85 Å
O ×1 at 0.8123 0.8931 0.3407; neighbours 1 P at 1.53 Å, 1 Ti at 1.85 Å
O ×1 at 0.9692 0.7470 0.0467; neighbours 1 P at 1.56 Å, 1 Ti at 2.04 Å, 1 Cr at 2.11 Å
O ×1 at 0.5797 0.6589 0.4760; neighbours 1 P at 1.53 Å, 1 Ti at 1.85 Å
O ×1 at 0.8248 0.3935 0.0152; neighbours 1 P at 1.48 Å, 1 Co at 1.98 Å
O ×1 at 0.8261 0.5896 0.2314; neighbours 1 P at 1.54 Å, 1 Ti at 1.94 Å, 1 Cr at 2.41 Å
O ×1 at 0.3299 0.0839 0.2714; neighbours 1 P at 1.54 Å, 1 Ti at 1.95 Å, 1 Cr at 2.37 Å
O ×1 at 0.6761 0.4111 0.4233; neighbours 1 P at 1.56 Å, 1 Ti at 2.01 Å, 1 Cr at 2.12 Å
O ×1 at 0.5681 0.0024 0.1878; neighbours 1 P at 1.54 Å, 1 Ti at 1.87 Å
O ×1 at 0.0134 0.7553 0.5882; neighbours 1 P at 1.56 Å, 1 Ti at 2.04 Å, 1 Cr at 2.16 Å
O ×1 at 0.8278 0.0400 0.0964; neighbours 1 P at 1.51 Å, 1 Cr at 2.10 Å, 1 Co at 2.19 Å
O ×1 at 0.3650 0.8018 0.3711; neighbours 1 P at 1.54 Å, 1 Ti at 1.87 Å
O ×1 at 0.6449 0.2032 0.6177; neighbours 1 P at 1.48 Å, 1 Co at 2.01 Å
O ×1 at 0.1769 0.9516 0.9167; neighbours 1 P at 1.55 Å, 1 Ti at 2.09 Å, 1 Cr at 2.14 Å
O ×1 at 0.9696 0.2445 0.4152; neighbours 1 P at 1.54 Å, 1 Cr at 2.13 Å, 1 Ti at 2.13 Å
O ×1 at 0.4158 0.9749 0.8068; neighbours 1 P at 1.48 Å, 1 Co at 1.98 Å
O ×1 at 0.3050 0.5845 0.5563; neighbours 1 P at 1.55 Å, 1 Ti at 2.08 Å, 1 Cr at 2.12 Å
O ×1 at 0.6722 0.9062 0.7202; neighbours 1 P at 1.50 Å, 1 Co at 2.05 Å, 1 Cr at 2.29 Å
O ×1 at 0.1802 0.4328 0.7685; neighbours 1 P at 1.53 Å, 1 Ti at 1.98 Å, 1 Cr at 2.35 Å
O ×1 at 0.1896 0.6179 0.0012; neighbours 1 P at 1.54 Å, 1 Ti at 1.88 Å
O ×1 at 0.3919 0.3149 0.5061; neighbours 1 P at 1.55 Å, 1 Ti at 1.86 Å
O ×1 at 0.0494 0.2616 0.9610; neighbours 1 P at 1.51 Å, 1 Cr at 2.08 Å, 1 Co at 2.13 Å
O ×1 at 0.1956 0.1186 0.6867; neighbours 1 P at 1.55 Å, 1 Ti at 1.85 Å
O ×1 at 0.5705 0.5027 0.8743; neighbours 1 P at 1.55 Å, 1 Ti at 1.85 Å
Volume 435.3 Å³ per formula unit, formation energy -2.597 eV/atom

Co2CrV3P6O24
Space group R3 (No. 146), 108 atoms in the conventional cell
Cell: a = 8.463 Å, c = 20.331 Å
V ×3 at 0.3333 0.6667 0.3108; neighbours 6 O at 1.84–1.98 Å
V ×3 at 0.3333 0.6667 0.5264; neighbours 6 O at 1.93–2.02 Å
V ×3 at 0.3333 0.6667 0.0226; neighbours 6 O at 1.84–1.98 Å
Cr ×3 at 0.3333 0.6667 0.8067; neighbours 6 O at 1.91–1.99 Å
Co ×3 at 0.3333 0.6667 0.6666; neighbours 6 O at 2.12 Å
Co ×3 at 0.3333 0.6667 0.1667; neighbours 6 O at 2.15 Å
P ×9 at 0.2907 0.9981 0.2495; neighbours 4 O at 1.49–1.55 Å
P ×9 at 0.9605 0.6272 0.0837; neighbours 4 O at 1.50–1.55 Å
O ×9 at 0.3451 0.8618 0.9785; neighbours 1 P at 1.54 Å, 1 V at 1.84 Å
O ×9 at 0.4788 0.1681 0.2593; neighbours 1 P at 1.53 Å, 1 V at 2.02 Å, 1 Co at 2.13 Å
O ×9 at 0.1937 0.9981 0.1881; neighbours 1 P at 1.49 Å, 1 Cr at 1.91 Å
O ×9 at 0.3163 0.8295 0.2448; neighbours 1 P at 1.55 Å, 1 V at 1.98 Å, 1 Co at 2.15 Å
O ×9 at 0.8630 0.5303 0.1451; neighbours 1 P at 1.50 Å, 1 V at 1.93 Å
O ×9 at 0.9800 0.8160 0.0745; neighbours 1 P at 1.53 Å, 1 Cr at 1.99 Å, 1 Co at 2.12 Å
O ×9 at 0.1538 0.6509 0.0884; neighbours 1 P at 1.55 Å, 1 V at 1.98 Å, 1 Co at 2.16 Å
O ×9 at 0.1465 0.6738 0.3549; neighbours 1 P at 1.54 Å, 1 V at 1.84 Å
Volume 420.4 Å³ per formula unit, formation energy -2.395 eV/atom